# Relaxed crystal structures (computed, machine-learned potential, ±1.2 kcal/mol per atom)

### Li8FeO5F
Space group P6_3 (No. 173), 30 atoms in the conventional cell
Cell: a = 5.510 Å, c = 10.725 Å
Li ×6 at 0.6855 0.7130 0.2758; neighbours 3 O at 1.88–1.98 Å, 1 F at 2.17 Å
Li ×6 at 0.6235 0.6083 0.6235; neighbours 3 O at 1.89–2.19 Å, 1 F at 1.99 Å
Li ×2 at 0.6667 0.3333 0.9173; neighbours 4 O at 1.90–2.18 Å
Li ×2 at 0.6667 0.3333 0.4310; neighbours 3 O at 1.87 Å
Fe ×2 at 0.0000 0.0000 0.9942; neighbours 4 O at 1.85–1.95 Å
O ×6 at 0.6759 0.6746 0.4499; neighbours 1 Fe at 1.85 Å, 4 Li at 1.87–1.90 Å
O ×2 at 0.6667 0.3333 0.7137; neighbours 7 Li at 1.91–2.18 Å
O ×2 at 0.0000 0.0000 0.6759; neighbours 1 Fe at 1.95 Å, 6 Li at 1.98–2.19 Å
F ×2 at 0.6667 0.3333 0.2061; neighbours 6 Li at 1.99–2.17 Å
Volume 141.0 Å³ per formula unit, formation energy -751 kcal/mol
Same arrangement of atoms: Li8NiO5F, Li8VO5F

### MgMn6Nb4O18
Space group P3 (No. 143), 29 atoms in the conventional cell
Cell: a = 5.230 Å, c = 14.265 Å
Mg ×1 at 0.6667 0.3333 0.1952; neighbours 6 O at 1.97–2.24 Å
Mn ×1 at 0.0000 0.0000 0.6833; neighbours 6 O at 1.86–2.06 Å
Mn ×1 at 0.0000 0.0000 0.9921; neighbours 6 O at 2.08–2.27 Å
Mn ×1 at 0.0000 0.0000 0.4782; neighbours 6 O at 2.04–2.25 Å
Mn ×1 at 0.6667 0.3333 0.5043; neighbours 6 O at 2.12–2.24 Å
Mn ×1 at 0.6667 0.3333 0.9853; neighbours 6 O at 2.05–2.28 Å
Mn ×1 at 0.0000 0.0000 0.2162; neighbours 6 O at 2.01–2.49 Å
Nb ×1 at 0.3333 0.6667 0.8562; neighbours 6 O at 1.85–2.20 Å
Nb ×1 at 0.3333 0.6667 0.1405; neighbours 6 O at 1.91–2.10 Å
Nb ×1 at 0.3333 0.6667 0.6438; neighbours 6 O at 1.94–2.06 Å
Nb ×1 at 0.3333 0.6667 0.3574; neighbours 6 O at 1.86–2.16 Å
O ×3 at 0.6696 0.0113 0.0928; neighbours 1 Nb at 1.91 Å, 1 Mg at 2.24 Å, 3 Mn at 2.27–2.49 Å
O ×3 at 0.0253 0.3560 0.9195; neighbours 1 Nb at 1.85 Å, 2 Mn at 2.05–2.08 Å
O ×3 at 0.3509 0.9556 0.2463; neighbours 1 Mg at 1.97 Å, 1 Mn at 2.01 Å, 2 Nb at 2.10–2.16 Å
O ×3 at 0.0119 0.3074 0.5905; neighbours 1 Nb at 1.94 Å, 3 Mn at 2.06–2.25 Å
O ×3 at 0.0899 0.7387 0.7433; neighbours 1 Mn at 1.86 Å, 2 Nb at 2.06–2.20 Å
O ×3 at 0.3486 0.3602 0.4187; neighbours 1 Nb at 1.86 Å, 2 Mn at 2.04–2.12 Å
Volume 337.9 Å³ per formula unit, formation energy -1663 kcal/mol

### CH8AsN3O4
Space group P2_1/c (No. 14), 68 atoms in the conventional cell
Cell: a = 6.031 Å, b = 13.511 Å, c = 7.730 Å, β = 91.89 °
As ×4 at 0.5414 0.8672 0.1066; neighbours 4 O at 1.65–1.72 Å
H ×4 at 0.3844 0.9379 0.6733; neighbours 1 N at 1.01 Å
H ×4 at 0.3820 0.9397 0.4452; neighbours 1 N at 1.01 Å
H ×4 at 0.0920 0.8530 0.8007; neighbours 1 N at 1.01 Å
H ×4 at 0.8618 0.8146 0.6782; neighbours 1 N at 1.02 Å
H ×4 at 0.7380 0.5346 0.4366; neighbours 1 O at 0.99 Å
H ×4 at 0.8703 0.6668 0.8680; neighbours 1 N at 1.01 Å
H ×4 at 0.0967 0.8958 0.2860; neighbours 1 N at 1.01 Å
H ×4 at 0.4687 0.7178 0.3566; neighbours 1 O at 1.01 Å
C ×4 at 0.1103 0.6195 0.0453; neighbours 3 N at 1.33 Å
N ×4 at 0.0162 0.6308 0.8888; neighbours 2 H at 1.01 Å, 1 C at 1.33 Å
N ×4 at 0.3100 0.9220 0.5578; neighbours 2 H at 1.01 Å, 1 C at 1.33 Å
N ×4 at 0.0063 0.6469 0.1861; neighbours 2 H at 1.01 Å, 1 C at 1.33 Å
O ×4 at 0.7811 0.9134 0.0222; neighbours 1 H at 0.99 Å, 1 As at 1.72 Å
O ×4 at 0.3941 0.5453 0.6993; neighbours 1 As at 1.66 Å
O ×4 at 0.6275 0.7761 0.2350; neighbours 1 As at 1.65 Å
O ×4 at 0.3797 0.6740 0.4338; neighbours 1 H at 1.01 Å, 1 As at 1.72 Å
Volume 157.4 Å³ per formula unit, formation energy -287 kcal/mol

### Na3ScZr3Si3S3O24
Space group P1 (No. 1), 111 atoms in the conventional cell
Cell: a = 8.905 Å, b = 8.914 Å, c = 22.622 Å, α = 89.60 °, β = 89.93 °, γ = 60.21 °
Na: neighbours 5 to 8 O at 2.29–3.04 Å
Zr: neighbours 6 O at 1.92–2.31 Å
Sc: neighbours 6 O at 1.94–2.50 Å
Si: neighbours 4 O at 1.59–1.65 Å
S: neighbours 4 O at 1.44–1.49 Å
O: neighbours 0 to 1 S at 1.44–1.49 Å, 0 to 1 Sc at 1.94–2.50 Å, 0 to 1 Si at 1.59–1.65 Å, 0 to 2 Na at 2.29–3.04 Å, 0 to 1 Zr at 1.92–2.31 Å
Volume 519.4 Å³ per formula unit, formation energy -2345 kcal/mol

### YbPt3
Space group Pm-3m (No. 221), 4 atoms in the conventional cell
Cell: a = 4.031 Å
Yb ×1 at 0.0000 0.0000 0.0000; neighbours 12 Pt at 2.85 Å, 6 Yb at 4.03 Å
Pt ×3 at 0.5000 0.5000 0.0000; neighbours 8 Pt at 2.85 Å, 4 Yb at 2.85 Å
Volume 65.5 Å³ per formula unit, formation energy -78 kcal/mol
Same arrangement of atoms: CsNp3, PrDy3, ThIn3, EuPb3

### CN2SO2
Space group Pna2_1 (No. 33), 24 atoms in the conventional cell
Cell: a = 19.413 Å, b = 3.780 Å, c = 5.973 Å
C ×4 at 0.1865 0.3909 0.7382; neighbours 2 N at 1.23 Å
S ×4 at 0.9403 0.2833 0.7899; neighbours 2 O at 1.43 Å
N ×4 at 0.1378 0.4196 0.8676; neighbours 1 C at 1.23 Å
N ×4 at 0.7349 0.1355 0.6074; neighbours 1 C at 1.23 Å
O ×4 at 0.9838 0.1076 0.6305; neighbours 1 S at 1.44 Å
O ×4 at 0.3802 0.4007 0.8660; neighbours 1 S at 1.43 Å
Volume 109.6 Å³ per formula unit, formation energy 25 kcal/mol